Bond lengths by coordination number (computed, machine-learned potential)

bond: Ru(IV)–O
neighbours: 6
average length, median (Å): 1.99
average length, middle 80% (Å): 1.97–2.03
crystals: 47
example: Ca2RuO4

* * *

bond       neighbours  average length, median (Å)  average length, middle 80% (Å)  crystals  example
Ru(III)–O  6           2.09                        2.03–2.13                       13        NaRuO2

* * *

| bond | neighbours | average length, median (Å) | average length, middle 80% (Å) | crystals | example |
| --- | --- | --- | --- | --- | --- |
| Ru(VI)–O | 4 | 1.77 | 1.76–1.77 | 7 | K3NaRu2O8 |